# Crystal structures (computed, ±1.2 kcal/mol per atom)

Nd2Ir3Ge3
Space group C2/m (No. 12), 16 atoms in the conventional cell
Cell: a = 4.409 Å, b = 4.409 Å, c = 14.440 Å, β = 90.09 °
Nd ×4 at 0.0013 0.5000 0.7549; neighbours 5 Ir at 3.04–3.68 Å, 8 Nd at 3.12–4.41 Å, 5 Ge at 3.14–3.54 Å
Ge ×4 at 0.4994 0.5000 0.3998; neighbours 4 Ir at 2.64 Å, 4 Nd at 3.14 Å
Ge ×2 at 0.0000 0.5000 0.0000; neighbours 8 Ir at 2.62–2.64 Å, 2 Nd at 3.54 Å
Ir ×4 at 0.4979 0.5000 0.0997; neighbours 4 Ge at 2.62–2.64 Å, 5 Ir at 2.88–3.12 Å, 4 Nd at 3.04 Å
Ir ×2 at 0.0000 0.5000 0.5000; neighbours 8 Ge at 2.64 Å, 4 Ir at 3.12 Å, 2 Nd at 3.68 Å
Volume 140.4 Å³ per formula unit, formation energy -69 kcal/mol

Na2YTiP3O12
Space group Cc (No. 9), 76 atoms in the conventional cell
Cell: a = 15.211 Å, b = 8.891 Å, c = 8.913 Å, β = 123.45 °
Na ×4 at 0.5168 0.0974 0.7692; neighbours 8 O at 2.30–2.87 Å
Na ×4 at 0.2548 0.2130 0.5111; neighbours 5 O at 2.29–2.60 Å
Y ×4 at 0.1093 0.2459 0.0638; neighbours 6 O at 2.11–2.23 Å
Ti ×4 at 0.3962 0.2608 0.9480; neighbours 6 O at 1.86–2.15 Å
P ×4 at 0.1443 0.3731 0.7267; neighbours 4 O at 1.50–1.56 Å
P ×4 at 0.4852 0.4524 0.7445; neighbours 4 O at 1.49–1.59 Å
P ×4 at 0.3661 0.9054 0.7735; neighbours 4 O at 1.51–1.59 Å
O ×4 at 0.1201 0.3655 0.8688; neighbours 1 P at 1.50 Å, 1 Y at 2.12 Å, 1 Na at 2.44 Å
O ×4 at 0.0429 0.0502 0.9066; neighbours 1 P at 1.49 Å, 1 Y at 2.11 Å
O ×4 at 0.9557 0.3549 0.9563; neighbours 1 P at 1.51 Å, 1 Y at 2.20 Å, 1 Na at 2.44 Å
O ×4 at 0.3822 0.1485 0.1203; neighbours 1 P at 1.59 Å, 1 Ti at 1.94 Å, 1 Na at 2.78 Å
O ×4 at 0.4288 0.4419 0.0723; neighbours 1 P at 1.59 Å, 1 Ti at 1.86 Å
O ×4 at 0.5477 0.1938 0.0502; neighbours 1 P at 1.56 Å, 1 Ti at 2.05 Å, 1 Na at 2.44 Å
O ×4 at 0.2648 0.1539 0.2437; neighbours 1 P at 1.51 Å, 1 Y at 2.16 Å, 1 Na at 2.53 Å
O ×4 at 0.0634 0.1550 0.2449; neighbours 1 P at 1.52 Å, 1 Y at 2.23 Å, 2 Na at 2.36–2.60 Å
O ×4 at 0.1630 0.4627 0.2086; neighbours 1 P at 1.51 Å, 1 Y at 2.21 Å, 1 Na at 2.62 Å
O ×4 at 0.2440 0.2808 0.7799; neighbours 1 P at 1.55 Å, 1 Ti at 1.95 Å, 1 Na at 2.56 Å
O ×4 at 0.3995 0.3600 0.7443; neighbours 1 P at 1.54 Å, 1 Ti at 2.04 Å, 2 Na at 2.41–2.87 Å
O ×4 at 0.3654 0.0783 0.7673; neighbours 1 P at 1.54 Å, 1 Ti at 2.15 Å, 2 Na at 2.29 Å
Volume 251.4 Å³ per formula unit, formation energy -1265 kcal/mol

KSi2N3
Space group Cmc2_1 (No. 36), 24 atoms in the conventional cell
Cell: a = 9.465 Å, b = 5.640 Å, c = 4.989 Å
K ×4 at 0.0000 0.8514 0.5177; neighbours 10 N at 2.67–3.01 Å
Si ×8 at 0.6745 0.8588 0.5103; neighbours 4 N at 1.66–1.79 Å
N ×8 at 0.7386 0.8815 0.1753; neighbours 3 Si at 1.78 Å, 3 K at 2.73–3.01 Å
N ×4 at 0.0000 0.6720 0.0232; neighbours 2 Si at 1.66 Å, 4 K at 2.67–2.95 Å
Volume 66.6 Å³ per formula unit, formation energy -149 kcal/mol

Cu4AsClO6
Space group Pbcm (No. 57), 48 atoms in the conventional cell
Cell: a = 5.399 Å, b = 11.080 Å, c = 10.243 Å
Cu ×8 at 0.2313 0.9486 0.0417; neighbours 4 O at 1.94–2.39 Å, 1 Cl at 2.37 Å
Cu ×4 at 0.0342 0.1498 0.2500; neighbours 4 O at 1.92–1.96 Å
Cu ×4 at 0.1459 0.4137 0.2500; neighbours 4 O at 1.93–1.98 Å, 2 Cl at 2.56–2.86 Å
As ×4 at 0.3210 0.2500 0.0000; neighbours 4 O at 1.67–1.70 Å
Cl ×4 at 0.6185 0.3916 0.2500; neighbours 4 Cu at 2.37–2.86 Å
O ×8 at 0.1244 0.2775 0.1260; neighbours 1 As at 1.70 Å, 2 Cu at 1.96 Å
O ×8 at 0.0476 0.9690 0.6205; neighbours 4 Cu at 1.92–1.95 Å
O ×8 at 0.4825 0.1264 0.0392; neighbours 1 As at 1.67 Å, 2 Cu at 1.94–2.39 Å
Volume 153.2 Å³ per formula unit, formation energy -288 kcal/mol


# Crystal structure

NdIrP
Space group I4_1md (No. 109), 12 atoms in the conventional cell
Cell: a = 4.061 Å, c = 14.065 Å
Nd ×4 at 0.5000 0.5000 0.2499; neighbours 6 Ir at 3.06–3.12 Å, 6 P at 3.08–3.14 Å, 8 Nd at 4.06 Å
P ×4 at 0.0000 0.0000 0.3298; neighbours 3 Ir at 2.34 Å, 6 Nd at 3.08–3.14 Å
Ir ×4 at 0.0000 0.5000 0.4130; neighbours 3 P at 2.34 Å, 6 Nd at 3.06–3.12 Å
Volume 58.0 Å³ per formula unit, formation energy -84 kcal/mol


# Ca15NiIr4O24 polymorphs (±7 meV/atom)

1) C2, 550.6 Å³ per formula unit, energy above the lowest 1 meV/atom
   Ca: 6 to 8 O at 2.30–2.80 Å
   Ni: 6 O at 2.12–2.20 Å
   Ir: 6 O at 1.99–2.04 Å
   O: 1 Ir at 1.99–2.04 Å, 0 to 1 Ni at 2.12–2.20 Å, 4 to 5 Ca at 2.30–2.80 Å
2) P2, 550.4 Å³ per formula unit, energy above the lowest 0 meV/atom
   Ca: 6 to 8 O at 2.29–2.79 Å
   Ni: 6 O at 2.15–2.19 Å
   Ir: 6 O at 1.99–2.04 Å
   O: 1 Ir at 1.99–2.04 Å, 0 to 1 Ni at 2.15–2.19 Å, 4 to 5 Ca at 2.29–2.79 Å


# Lowest-energy products of mixtures of solids, 0 K

2 IrO2 + 4 Co → Ir + CoIr + Co3O4
Formation energies (kcal/mol): IrO2 -60; Co 0; Ir 0; CoIr -1; Co3O4 -222.
ΔE = 1×(0) + 1×(-1) + 1×(-222) − 2×(-60) − 4×(0) = -103 ± 5 kcal/mol

IrCl3 + FeCl3: no products of lower energy found

KF + LiF: no products of lower energy found


# MIrO6 (P2_1), M = Cr, Mo and W (±0.7 kcal/mol per atom)

compound,a (Å),b (Å),c (Å),β (°),M–O distance (Å),formation energy (kcal/mol)
CrIrO6,4.737,5.028,7.090,90.1,1.69,-152
MoIrO6,5.027,5.218,7.341,90.4,1.80,-201
WIrO6,5.089,5.240,7.352,90.2,1.83,-225


# Coordination of Ir by O alone, 337 crystal sites

neighbours  share
6           94%
4           5%
other       1%


# IrO2 polymorphs (±0.5 kcal/mol)

A) I4_1/amd, 35.7 Å³ per formula unit, relative energy 23.3 kcal/mol; a = 3.878 Å, c = 9.483 Å; origin choice 2
   Ir (0.000, 0.250, 0.875): 6 O at 1.97–2.02 Å
   O (0.000, 0.750, 0.339): 3 Ir at 1.97–2.02 Å
B) P4_2/mnm, 31.5 Å³ per formula unit, relative energy 0.0 kcal/mol; a = 4.474 Å, c = 3.146 Å
   Ir (0.500, 0.500, 0.500): 6 O at 1.95–1.99 Å
   O (0.692, 0.692, 0.000): 3 Ir at 1.95–1.99 Å
C) Pa-3, 28.7 Å³ per formula unit, relative energy 4.9 kcal/mol; a = 4.860 Å
   Ir (0.000, 0.000, 0.500): 6 O at 1.99 Å
   O (0.650, 0.350, 0.850): 3 Ir at 1.99 Å


# Bond lengths by coordination number

| bond | neighbours | average length, median (Å) | average length, middle 80% (Å) | crystals | example |
| --- | --- | --- | --- | --- | --- |
| Ir(VI)–O | 6 | 1.91 | 1.91–1.92 | 5 | IrO3 |


# Lowest-energy products of mixtures of solids, 0 K

3 IrO2 + 4 Rh -> 3 Ir + 2 Rh2O3   -0.81 ± 0.3 eV
CeCl3 + RuCl3: no products of lower energy found
4 HI + Sn -> 2 H2 + SnI4   -2.13 ± 0.5 eV
AlBr3 + PBr3: no products of lower energy found
CoF2 + GaF3: no products of lower energy found
3 ZrCl4 + 4 Pr -> 3 Zr + 4 PrCl3   -12.44 ± 0.4 eV
LaCl3 + PrCl3: no products of lower energy found
MgO + CaO: no products of lower energy found


3 IrO2 + 4 Sm → 3 Ir + 2 Sm2O3   -2887 ± 20 kJ/mol
Ge3N4 + 3 Zr → 3 Ge + Zr3N4   -1023 ± 80 kJ/mol
RhI3 + 3 Tl → Rh + 3 TlI   -242 ± 13 kJ/mol
6 NbF5 + 5 In → 5 InF3 + 3 Nb2F5   -96 ± 80 kJ/mol